Lowest-energy products of mixtures of solids, 0 K (calculated)

TbF3 + NbF5: no products of lower energy found
TmBr3 + Tc: no products of lower energy found
ThCl4 + 4 Na = Th + 4 NaCl   -107 ± 4 kcal/mol
Ag2Se + BaSe: no products of lower energy found

---

Er2Se3 + In2Se3: no products of lower energy found
Ir2S3 + ZnS: no products of lower energy found
GeO2 + RuO2: no products of lower energy found

---

2 XeF6 + 3 Zr -> 2 Xe + 3 ZrF4   -52.71 ± 0.3 eV
ZrCl4 + Pb: no products of lower energy found
TiI4 + AsI3: no products of lower energy found
SiO2 + 2 ZnO -> Zn2SiO4   -0.32 ± 0.12 eV

---

OsS2 + 2 Sn -> Os + 2 SnS   -66 ± 16 kJ/mol
XeF2 + 3 GeF2 -> Xe + Ge3F8   -502 ± 20 kJ/mol
Sb2Te3 + 3 Mn -> 2 Sb + 3 MnTe   -287 ± 30 kJ/mol
3 CuBr2 + 2 Lu -> 3 Cu + 2 LuBr3   -1163 ± 20 kJ/mol
NdI3 + FeI2: no products of lower energy found
SrO + HgO -> SrHgO2   -56 ± 6 kJ/mol
Sm2O3 + Nd2O3: no products of lower energy found
CdO + Tb2O3: no products of lower energy found